## Crystal structure (computed, machine-learned potential, ±0.7 kcal/mol per atom)

Ba2TbBiO6
Space group C2/m (No. 12), 20 atoms in the conventional cell
Cell: a = 10.478 Å, b = 6.049 Å, c = 6.094 Å, β = 125.40 °
Ba ×4 at 0.7508 0.0000 0.7538; neighbours 12 O at 2.73–3.37 Å
Tb ×2 at 0.5000 0.5000 0.5000; neighbours 6 O at 2.24 Å
Bi ×2 at 0.0000 0.5000 0.0000; neighbours 6 O at 2.08 Å
O ×8 at 0.4704 0.2423 0.2103; neighbours 1 Bi at 2.09 Å, 1 Tb at 2.24 Å, 4 Ba at 2.84–3.24 Å
O ×4 at 0.2407 0.5000 0.2965; neighbours 1 Bi at 2.08 Å, 1 Tb at 2.24 Å, 4 Ba at 2.73–3.37 Å
Volume 157.4 Å³ per formula unit, formation energy -625 kcal/mol